# Relaxed crystal structures (calculated, machine-learned potential, ±0.05 eV/atom)

Sr2FeN2
Space group P-1 (No. 2), 25 atoms in the conventional cell
Cell: a = 6.528 Å, b = 8.665 Å, c = 8.892 Å, α = 90.06 °, β = 109.65 °, γ = 102.53 °
Sr ×2 at 0.1056 0.8463 0.1761; neighbours 4 N at 2.59–2.78 Å
Sr ×2 at 0.2312 0.5651 0.9367; neighbours 6 N at 2.56–2.78 Å
Sr ×2 at 0.8577 0.1350 0.3559; neighbours 4 N at 2.53–2.74 Å
Sr ×2 at 0.6396 0.7014 0.7406; neighbours 4 N at 2.63–2.65 Å
Sr ×2 at 0.6174 0.6950 0.3291; neighbours 4 N at 2.55–2.70 Å
Fe ×1 at 0.5000 0.0000 0.5000; neighbours 2 N at 1.85 Å
Fe ×2 at 0.8956 0.4677 0.5910; neighbours 3 N at 1.87–1.93 Å, 1 Fe at 2.44 Å
Fe ×2 at 0.4118 0.1056 0.9773; neighbours 3 N at 1.82–1.87 Å, 1 Fe at 2.33 Å
N ×2 at 0.7613 0.9277 0.5668; neighbours 1 Fe at 1.85 Å, 5 Sr at 2.53–2.78 Å
N ×2 at 0.6846 0.7104 0.0472; neighbours 1 Fe at 1.82 Å, 5 Sr at 2.56–2.78 Å
N ×2 at 0.2827 0.8890 0.9546; neighbours 2 Fe at 1.86 Å, 3 Sr at 2.59–2.75 Å
N ×2 at 0.7967 0.4434 0.7663; neighbours 1 Fe at 1.87 Å, 5 Sr at 2.55–2.73 Å
N ×2 at 0.7924 0.4364 0.3658; neighbours 2 Fe at 1.88–1.93 Å, 4 Sr at 2.64–2.74 Å
Volume 92.2 Å³ per formula unit, formation energy -0.618 eV/atom

Sr3Fe3N5
Space group P-1 (No. 2), 22 atoms in the conventional cell
Cell: a = 5.742 Å, b = 7.218 Å, c = 8.711 Å, α = 108.73 °, β = 105.10 °, γ = 94.75 °
Sr ×2 at 0.8072 0.4147 0.6079; neighbours 7 N at 2.49–3.37 Å
Sr ×2 at 0.6684 0.8676 0.8764; neighbours 8 N at 2.61–3.30 Å
Sr ×2 at 0.6580 0.6751 0.2048; neighbours 6 N at 2.47–3.28 Å
Fe ×2 at 0.9109 0.3266 0.9757; neighbours 4 N at 1.90–1.95 Å, 1 Fe at 2.48 Å
Fe ×2 at 0.6924 0.9568 0.5705; neighbours 4 N at 1.92–1.99 Å, 2 Fe at 2.47–2.51 Å
Fe ×2 at 0.0977 0.8790 0.7047; neighbours 4 N at 1.90–2.00 Å, 1 Fe at 2.51 Å
N ×2 at 0.9438 0.1132 0.7811; neighbours 3 Fe at 1.94–1.98 Å, 4 Sr at 2.59–3.18 Å
N ×2 at 0.8098 0.7091 0.5177; neighbours 2 Fe at 1.92–1.97 Å, 5 Sr at 2.49–3.37 Å
N ×2 at 0.7574 0.5302 0.9077; neighbours 2 Fe at 1.93–1.95 Å, 4 Sr at 2.47–2.69 Å
N ×2 at 0.3728 0.9437 0.6190; neighbours 3 Fe at 1.97–2.00 Å, 3 Sr at 2.62–2.73 Å
N ×2 at 0.2127 0.7741 0.8791; neighbours 2 Fe at 1.90 Å, 5 Sr at 2.66–3.28 Å
Volume 162.3 Å³ per formula unit, formation energy -0.479 eV/atom

Sr5Fe2N4
Space group P4/ncc (No. 130), 44 atoms in the conventional cell, origin choice 2
Cell: a = 8.616 Å, c = 12.809 Å
Sr ×4 at 0.7500 0.7500 0.3492; neighbours 4 N at 2.83 Å
Sr ×16 at 0.1316 0.5755 0.4068; neighbours 4 N at 2.55–2.78 Å
Fe ×8 at 0.0949 0.9051 0.2500; neighbours 2 N at 1.86 Å
N ×16 at 0.6398 0.0532 0.3889; neighbours 1 Fe at 1.86 Å, 5 Sr at 2.55–2.83 Å
Volume 237.7 Å³ per formula unit, formation energy -0.543 eV/atom

Sr5FeN4
Space group P2_1/m (No. 11), 80 atoms in the conventional cell
Cell: a = 10.260 Å, b = 15.450 Å, c = 12.599 Å, β = 112.50 °
Sr ×2 at 0.7020 0.2500 0.7988; neighbours 4 N at 2.78–2.79 Å
Sr ×2 at 0.3369 0.2500 0.1892; neighbours 3 N at 2.50–2.74 Å
Sr ×4 at 0.3454 0.3914 0.7040; neighbours 5 N at 2.54–3.05 Å
Sr ×4 at 0.2359 0.6456 0.9131; neighbours 3 N at 2.46–2.80 Å
Sr ×2 at 0.9260 0.7500 0.5276; neighbours 5 N at 2.56–2.72 Å
Sr ×4 at 0.1584 0.4971 0.4432; neighbours 5 N at 2.65–3.26 Å
Sr ×2 at 0.5000 0.5000 0.0000; neighbours 4 N at 2.68–2.72 Å
Sr ×4 at 0.4644 0.6021 0.4740; neighbours 5 N at 2.53–2.69 Å
Sr ×4 at 0.3668 0.6399 0.6893; neighbours 5 N at 2.44–3.31 Å
Sr ×4 at 0.0690 0.3664 0.8133; neighbours 4 N at 2.57–2.68 Å
Sr ×2 at 0.8513 0.2500 0.5880; neighbours 6 N at 2.52–3.43 Å
Sr ×4 at 0.3008 0.5225 0.2025; neighbours 3 N at 2.44–2.57 Å
Sr ×2 at 0.5670 0.7500 0.0617; neighbours 5 N at 2.49–3.40 Å
Fe ×4 at 0.1372 0.5440 0.6975; neighbours 2 N at 1.69–1.70 Å
Fe ×2 at 0.0238 0.2500 0.0212; neighbours 1 N at 1.76 Å
Fe ×2 at 0.6485 0.7500 0.5543; neighbours 3 N at 1.71–1.80 Å
N ×2 at 0.4191 0.7500 0.8518; neighbours 6 Sr at 2.49–2.80 Å
N ×2 at 0.1342 0.2500 0.6965; neighbours 7 Sr at 2.57–3.40 Å
N ×4 at 0.2056 0.6221 0.3129; neighbours 6 Sr at 2.51–2.79 Å
N ×4 at 0.4729 0.5110 0.6440; neighbours 6 Sr at 2.44–3.26 Å
N ×4 at 0.2432 0.4984 0.8242; neighbours 1 Fe at 1.70 Å, 5 Sr at 2.55–3.31 Å
N ×4 at 0.7179 0.6567 0.5244; neighbours 1 Fe at 1.71 Å, 4 Sr at 2.56–2.80 Å
N ×4 at 0.8989 0.3892 0.4163; neighbours 1 Fe at 1.69 Å, 5 Sr at 2.57–3.22 Å
N ×2 at 0.5026 0.2500 0.4066; neighbours 1 Fe at 1.80 Å, 6 Sr at 2.61–3.43 Å
N ×4 at 0.4189 0.6267 0.1069; neighbours 6 Sr at 2.46–2.78 Å
N ×2 at 0.1719 0.2500 0.9831; neighbours 1 Fe at 1.76 Å, 4 Sr at 2.50–2.94 Å
Volume 230.6 Å³ per formula unit, formation energy -0.387 eV/atom

Sr3Fe2N4
Space group C2/c (No. 15), 36 atoms in the conventional cell
Cell: a = 11.093 Å, b = 8.635 Å, c = 5.758 Å, β = 93.73 °
Sr ×8 at 0.6220 0.3650 0.0609; neighbours 7 N at 2.60–3.40 Å
Sr ×4 at 0.5000 0.0987 0.7500; neighbours 6 N at 2.57–2.71 Å
Fe ×8 at 0.2922 0.8762 0.5771; neighbours 4 N at 1.96–2.03 Å, 1 Fe at 2.51 Å
N ×8 at 0.6205 0.3171 0.5205; neighbours 2 Fe at 1.98–2.03 Å, 5 Sr at 2.68–3.14 Å
N ×8 at 0.3289 0.9347 0.9021; neighbours 2 Fe at 1.96–1.98 Å, 5 Sr at 2.57–3.40 Å
Volume 137.6 Å³ per formula unit, formation energy -0.515 eV/atom

Sr3Fe2N4
Space group Pnna (No. 52), 36 atoms in the conventional cell
Cell: a = 5.951 Å, b = 9.860 Å, c = 9.544 Å
Sr ×8 at 0.1142 0.1553 0.9186; neighbours 6 N at 2.47–3.22 Å
Sr ×4 at 0.2500 0.5000 0.9010; neighbours 6 N at 2.63–2.84 Å
Fe ×4 at 0.2500 0.5000 0.2299; neighbours 4 N at 1.92–1.98 Å, 2 Fe at 2.53 Å
Fe ×4 at 0.1613 0.2500 0.2500; neighbours 4 N at 1.98–2.01 Å, 2 Fe at 2.53 Å
N ×8 at 0.3652 0.3524 0.1196; neighbours 2 Fe at 1.92–2.01 Å, 5 Sr at 2.47–3.22 Å
N ×8 at 0.0050 0.4080 0.3323; neighbours 2 Fe at 1.98 Å, 4 Sr at 2.54–2.84 Å
Volume 140.0 Å³ per formula unit, formation energy -0.551 eV/atom

* * *

# Relaxed crystal structure (±5 kJ/mol per atom)

### Fe2Ta4N
Space group Fd-3m (No. 227), 112 atoms in the conventional cell, origin choice 2
Cell: a = 11.571 Å
Ta ×16 at 0.5000 0.7500 0.7500; neighbours 6 Fe at 2.51 Å, 12 Ta at 2.98–4.09 Å
Ta ×48 at 0.3750 0.8750 0.1876; neighbours 2 N at 2.17 Å, 4 Fe at 2.74–2.98 Å, 2 Ta at 2.98 Å
Fe ×32 at 0.7915 0.9585 0.4585; neighbours 9 Ta at 2.51–2.98 Å, 3 Fe at 2.73 Å
N ×16 at 0.5000 0.7500 0.2500; neighbours 6 Ta at 2.17 Å
Volume 96.8 Å³ per formula unit, formation energy -361 kJ/mol